# Crystal structures (calculated, ±5 kJ/mol per atom)

Pr3Rh2
Space group R-3 (No. 148), 45 atoms in the conventional cell
Cell: a = 8.780 Å, c = 16.640 Å
Pr ×3 at 0.6667 0.3333 0.3333; neighbours 6 Rh at 3.03 Å, 8 Pr at 3.39–3.48 Å
Pr ×6 at 0.3333 0.6667 0.4632; neighbours 6 Rh at 2.89–3.12 Å, 10 Pr at 3.39–4.04 Å
Pr ×18 at 0.3183 0.4081 0.0736; neighbours 5 Rh at 2.86–3.26 Å, 11 Pr at 3.48–4.08 Å
Rh ×18 at 0.9296 0.6476 0.2364; neighbours 8 Pr at 2.86–3.26 Å, 1 Rh at 2.99 Å
Volume 123.4 Å³ per formula unit, formation energy -305 kJ/mol

SbO2
Space group P2_1/m (No. 11), 12 atoms in the conventional cell
Cell: a = 7.236 Å, b = 3.157 Å, c = 8.837 Å, β = 108.84 °
Sb ×2 at 0.1796 0.7500 0.9600; neighbours 5 O at 2.04–2.25 Å
Sb ×2 at 0.5195 0.2500 0.3457; neighbours 6 O at 1.90–2.12 Å
O ×2 at 0.6558 0.7500 0.8674; neighbours 3 Sb at 1.90–2.25 Å
O ×2 at 0.3291 0.2500 0.6789; neighbours 2 Sb at 1.97 Å
O ×2 at 0.9776 0.2500 0.8851; neighbours 3 Sb at 2.04–2.11 Å
O ×2 at 0.3665 0.7500 0.4131; neighbours 3 Sb at 2.02–2.12 Å
Volume 47.8 Å³ per formula unit, formation energy -396 kJ/mol

NiHf3F6
Space group P1 (No. 1), 10 atoms in the conventional cell
Cell: a = 5.009 Å, b = 5.178 Å, c = 6.193 Å, α = 101.21 °, β = 94.52 °, γ = 104.59 °
Hf ×1 at 0.9193 0.0329 0.4416; neighbours 6 F at 1.91–2.16 Å
Hf ×1 at 0.8700 0.5016 0.0000; neighbours 2 F at 2.02 Å
Hf ×1 at 0.4678 0.8992 0.9404; neighbours 3 F at 2.07–2.16 Å
Ni ×1 at 0.9891 0.0149 0.0245
F ×1 at 0.5161 0.9781 0.2867; neighbours 2 Hf at 2.09 Å
F ×1 at 0.6384 0.8387 0.6465; neighbours 2 Hf at 2.07–2.16 Å
F ×1 at 0.2395 0.3396 0.4793; neighbours 1 Hf at 1.91 Å
F ×1 at 0.1771 0.9398 0.6803; neighbours 2 Hf at 2.09–2.16 Å
F ×1 at 0.8684 0.6076 0.3317; neighbours 2 Hf at 2.02–2.12 Å
F ×1 at 0.8143 0.3475 0.6690; neighbours 2 Hf at 2.02–2.14 Å
Volume 151.1 Å³ per formula unit, formation energy -2462 kJ/mol

Zn2ReN3
Space group P2_1 (No. 4), 12 atoms in the conventional cell
Cell: a = 5.600 Å, b = 5.139 Å, c = 5.609 Å, β = 117.44 °
Zn ×2 at 0.2171 0.4783 0.1990; neighbours 4 N at 1.98–2.11 Å
Zn ×2 at 0.5344 0.4807 0.8597; neighbours 4 N at 2.00–2.13 Å
Re ×2 at 0.1088 0.9399 0.4745; neighbours 4 N at 1.81–1.99 Å
N ×2 at 0.1071 0.8739 0.1573; neighbours 1 Re at 1.81 Å, 3 Zn at 2.06–2.13 Å
N ×2 at 0.4430 0.8606 0.7920; neighbours 1 Re at 1.94 Å, 3 Zn at 1.98–2.01 Å
N ×2 at 0.2251 0.3109 0.5437; neighbours 2 Re at 1.94–1.99 Å, 2 Zn at 2.02–2.10 Å
Volume 71.6 Å³ per formula unit, formation energy 63 kJ/mol

Fe5B2P
Space group I4/mcm (No. 140), 32 atoms in the conventional cell
Cell: a = 5.467 Å, c = 10.313 Å
Fe ×4 at 0.0000 0.0000 0.0000; neighbours 4 B at 2.19 Å, 8 Fe at 2.48 Å, 2 P at 2.58 Å
Fe ×16 at 0.8294 0.6706 0.1390; neighbours 3 B at 2.15–2.18 Å, 2 P at 2.33 Å, 11 Fe at 2.48–2.95 Å
B ×8 at 0.3826 0.8826 0.5000; neighbours 1 B at 1.82 Å, 8 Fe at 2.15–2.19 Å
P ×4 at 0.5000 0.5000 0.2500; neighbours 10 Fe at 2.33–2.58 Å
Volume 77.1 Å³ per formula unit, formation energy -237 kJ/mol

CaMoF6
Space group P-1 (No. 2), 8 atoms in the conventional cell
Cell: a = 5.523 Å, b = 5.566 Å, c = 5.843 Å, α = 62.17 °, β = 61.98 °, γ = 60.53 °
Ca ×1 at 0.5000 0.5000 0.5000; neighbours 6 F at 2.21–2.26 Å
Mo ×1 at 0.0000 0.0000 0.0000; neighbours 6 F at 1.93–1.99 Å
F ×2 at 0.6729 0.2222 0.2338; neighbours 1 Mo at 1.93 Å, 1 Ca at 2.26 Å
F ×2 at 0.8691 0.6621 0.2364; neighbours 1 Mo at 1.99 Å, 1 Ca at 2.21 Å
F ×2 at 0.7659 0.1298 0.7748; neighbours 1 Mo at 1.93 Å, 1 Ca at 2.26 Å
Volume 131.4 Å³ per formula unit, formation energy -2437 kJ/mol

---

# Crystal structures (±0.05 eV per atom)

### Bi2PO6
Space group P1 (No. 1), 18 atoms in the conventional cell
Cell: a = 5.572 Å, b = 5.967 Å, c = 7.261 Å, α = 91.21 °, β = 107.81 °, γ = 90.53 °
Bi ×1 at 0.1310 0.5066 0.3035; neighbours 8 O at 2.23–2.71 Å
Bi ×1 at 0.3592 0.0636 0.6890; neighbours 7 O at 2.01–2.83 Å
Bi ×1 at 0.8470 0.4786 0.6986; neighbours 6 O at 2.14–2.75 Å
Bi ×1 at 0.6710 0.9730 0.3410; neighbours 6 O at 2.14–2.73 Å
P ×1 at 0.0167 0.9967 0.9994; neighbours 4 O at 1.51–1.58 Å
P ×1 at 0.5230 0.5077 0.9976; neighbours 4 O at 1.52–1.57 Å
O ×1 at 0.7712 0.0906 0.8561; neighbours 1 P at 1.56 Å, 2 Bi at 2.25–2.69 Å
O ×1 at 0.1781 0.1698 0.1398; neighbours 1 P at 1.51 Å, 1 Bi at 2.37 Å
O ×1 at 0.5733 0.6547 0.8436; neighbours 1 P at 1.53 Å, 2 Bi at 2.35–2.83 Å
O ×1 at 0.9512 0.8125 0.1197; neighbours 1 P at 1.53 Å, 2 Bi at 2.33–2.73 Å
O ×1 at 0.3274 0.3293 0.8733; neighbours 1 P at 1.57 Å, 2 Bi at 2.10–2.75 Å
O ×1 at 0.8807 0.6883 0.4722; neighbours 3 Bi at 2.14–2.37 Å
O ×1 at 0.0117 0.1882 0.5227; neighbours 4 Bi at 2.10–2.71 Å
O ×1 at 0.7527 0.3839 0.1203; neighbours 1 P at 1.53 Å, 1 Bi at 2.23 Å
O ×1 at 0.1614 0.8968 0.8605; neighbours 1 P at 1.58 Å, 1 Bi at 2.15 Å
O ×1 at 0.4064 0.6328 0.1330; neighbours 1 P at 1.52 Å, 2 Bi at 2.37–2.65 Å
O ×1 at 0.4193 0.8365 0.4996; neighbours 3 Bi at 2.01–2.63 Å
O ×1 at 0.5188 0.2905 0.5301; neighbours 4 Bi at 2.15–2.65 Å
Volume 114.9 Å³ per formula unit, formation energy -14.52 eV per formula unit

### H2
Space group P-1 (No. 2), 16 atoms in the conventional cell
Cell: a = 3.828 Å, b = 5.219 Å, c = 10.357 Å, α = 90.07 °, β = 90.05 °, γ = 90.02 °
H ×2 at 0.5764 0.4775 0.7413; neighbours 1 H at 0.74 Å
H ×2 at 0.9299 0.9757 0.7352; neighbours 1 H at 0.74 Å
H ×2 at 0.4277 0.3930 0.7587; neighbours 1 H at 0.74 Å
H ×2 at 0.0712 0.8972 0.7643; neighbours 1 H at 0.74 Å
H ×2 at 0.9240 0.5419 0.9927; neighbours 1 H at 0.74 Å
H ×2 at 0.5716 0.0398 0.4865; neighbours 1 H at 0.74 Å
H ×2 at 0.0772 0.4594 0.5074; neighbours 1 H at 0.74 Å
H ×2 at 0.4313 0.9570 0.0131; neighbours 1 H at 0.74 Å
Volume 25.9 Å³ per formula unit, formation energy -0.03 eV per formula unit

### Na10Mg2Ti6Si7S5O48
Space group P1 (No. 1), 234 atoms in the conventional cell
Cell: a = 8.760 Å, b = 15.138 Å, c = 21.690 Å, α = 89.72 °, β = 89.97 °, γ = 89.99 °
Na: neighbours 6 to 9 O at 2.26–3.04 Å
Mg: neighbours 6 O at 1.92–2.27 Å
Ti: neighbours 6 O at 1.77–2.42 Å
Si: neighbours 4 O at 1.56–1.68 Å
S: neighbours 4 O at 1.43–1.52 Å
O: neighbours 0 to 1 S at 1.43–1.52 Å, 0 to 1 Ti at 1.77–2.42 Å, 0 to 3 Na at 2.26–3.04 Å, 0 to 1 Si at 1.56–1.68 Å, 0 to 1 Mg at 1.92–2.27 Å
Volume 958.7 Å³ per formula unit, formation energy -203.83 eV per formula unit

### SiO2
Space group P6_222 (No. 180), 9 atoms in the conventional cell
Cell: a = 5.041 Å, c = 5.520 Å
Si ×3 at 0.0000 0.5000 0.6667; neighbours 4 O at 1.60 Å
O ×6 at 0.7919 0.5838 0.5000; neighbours 2 Si at 1.60 Å
Volume 40.5 Å³ per formula unit, formation energy -9.51 eV per formula unit

### Li2CuH4O4
Space group Pna2_1 (No. 33), 44 atoms in the conventional cell
Cell: a = 6.472 Å, b = 6.473 Å, c = 8.028 Å
Li ×4 at 0.0140 0.8517 0.7442; neighbours 4 O at 1.95–2.01 Å
Li ×4 at 0.1968 0.5347 0.9753; neighbours 5 O at 1.93–2.47 Å
Cu ×4 at 0.2420 0.5064 0.5050; neighbours 4 O at 1.94–1.97 Å
H ×4 at 0.0281 0.1948 0.5887; neighbours 1 O at 0.96 Å
H ×4 at 0.9908 0.2338 0.9232; neighbours 1 O at 0.96 Å
H ×4 at 0.1079 0.5135 0.2343; neighbours 1 O at 0.97 Å
H ×4 at 0.2407 0.8262 0.2546; neighbours 1 O at 0.98 Å
O ×4 at 0.0093 0.6950 0.5285; neighbours 1 H at 0.96 Å, 1 Cu at 1.95 Å, 2 Li at 2.01–2.04 Å
O ×4 at 0.0393 0.7959 0.9820; neighbours 1 H at 0.96 Å, 3 Li at 1.95–2.47 Å, 1 Cu at 1.97 Å
O ×4 at 0.2549 0.4763 0.7448; neighbours 1 H at 0.98 Å, 2 Li at 1.93–2.01 Å, 1 Cu at 1.94 Å
O ×4 at 0.2506 0.5415 0.2616; neighbours 1 H at 0.97 Å, 2 Li at 1.96–2.33 Å, 1 Cu at 1.97 Å
Volume 84.1 Å³ per formula unit, formation energy -15.02 eV per formula unit

### Be2PtAg
Space group Fm-3m (No. 225), 16 atoms in the conventional cell
Cell: a = 5.731 Å
Be ×8 at 0.7500 0.7500 0.7500; neighbours 4 Pt at 2.48 Å, 4 Ag at 2.48 Å
Ag ×4 at 0.0000 0.5000 0.0000; neighbours 8 Be at 2.48 Å, 6 Pt at 2.87 Å
Pt ×4 at 0.0000 0.0000 0.0000; neighbours 8 Be at 2.48 Å, 6 Ag at 2.87 Å
Volume 47.1 Å³ per formula unit, formation energy -1.09 eV per formula unit